# BaMg6Zn polymorphs (calculated, from a machine-learned potential, ±7 meV/atom)

A) Amm2, 215.9 Å³ per formula unit, energy above the lowest 57 meV/atom; a = 4.947 Å, b = 6.133 Å, c = 14.229 Å
   Ba (0.000, 0.500, 0.208): 2 Zn at 3.43 Å, 14 Mg at 3.46–4.12 Å, 2 Ba at 4.95 Å
   Mg (0.000, 0.761, 0.438): 1 Zn at 2.81 Å, 6 Mg at 2.93–3.20 Å, 2 Ba at 3.64–4.11 Å
   Mg (0.500, 0.246, 0.073): 2 Zn at 2.93 Å, 6 Mg at 3.02–3.47 Å, 2 Ba at 3.50 Å
   Mg (0.500, 0.000, 0.292): 4 Mg at 3.30–3.47 Å, 4 Ba at 4.12 Å
   Mg (0.500, 0.500, 0.378): 8 Mg at 3.07–3.30 Å, 2 Ba at 3.46 Å
   Zn (0.000, 0.000, 0.100): 6 Mg at 2.81–2.93 Å, 2 Ba at 3.43 Å

B) Pm, 212.0 Å³ per formula unit, energy above the lowest 0 meV/atom; a = 5.767 Å, b = 4.866 Å, c = 7.569 Å, β = 93.6 °
   Ba (0.324, 0.500, 0.524): 14 Mg at 3.53–4.28 Å, 2 Zn at 3.54 Å, 2 Ba at 4.87 Å
   Mg (0.131, 0.000, 0.183): 1 Zn at 2.76 Å, 7 Mg at 3.01–3.42 Å, 2 Ba at 3.67 Å
   Mg (0.617, 0.000, 0.946): 2 Zn at 2.96–3.13 Å, 8 Mg at 3.03–3.42 Å, 2 Ba at 4.28 Å
   Mg (0.833, 0.000, 0.508): 1 Zn at 2.79 Å, 5 Mg at 3.09–3.28 Å, 4 Ba at 3.73–3.82 Å
   Mg (0.316, 0.500, 0.004): 2 Zn at 2.99 Å, 7 Mg at 3.00–3.46 Å, 2 Ba at 3.63–3.94 Å
   Mg (0.853, 0.500, 0.800): 2 Zn at 2.88 Å, 6 Mg at 3.00–3.28 Å, 2 Ba at 3.53–3.58 Å
   Mg (0.802, 0.500, 0.218): 9 Mg at 3.10–3.46 Å, 2 Ba at 3.68–3.71 Å
   Zn (0.122, 0.000, 0.818): 8 Mg at 2.76–3.13 Å, 2 Ba at 3.54 Å


# BaMgAl3H2P2O14 polymorphs (±4 kcal/mol)

A) Cm, 270.5 Å³ per formula unit, relative energy 96.2 kcal/mol
   Ba: 9 O at 2.49–3.09 Å
   Mg: 6 O at 2.01–2.19 Å
   Al: 5 O at 1.75–1.99 Å
   P: 4 O at 1.45–1.59 Å
   H: 1 O at 0.97 Å
   O: 0 to 1 P at 1.45–1.59 Å, 0 to 2 Al at 1.75–1.99 Å, 0 to 1 Ba at 2.49–3.09 Å, 0 to 1 Mg at 2.01–2.19 Å, 0 to 1 H at 0.97 Å, 0 to 1 O at 1.53 Å

B) Cm, 249.2 Å³ per formula unit, relative energy 0.0 kcal/mol
   Ba: 12 O at 2.68–3.07 Å
   Mg: 5 O at 1.95–2.12 Å
   Al: 5 to 6 O at 1.77–1.98 Å
   P: 4 O at 1.51–1.56 Å
   H: 1 O at 0.98 Å
   O: 0 to 1 P at 1.51–1.56 Å, 0 to 1 Mg at 1.95–2.12 Å, 0 to 2 Al at 1.77–1.98 Å, 0 to 1 Ba at 2.68–3.07 Å, 0 to 1 H at 0.98 Å, 0 to 1 O at 1.35 Å

C) Cm, 259.1 Å³ per formula unit, relative energy 34.4 kcal/mol
   Ba: 12 O at 2.58–3.50 Å
   Mg: 5 O at 1.89–2.19 Å
   Al: 6 O at 1.79–2.01 Å
   P: 4 O at 1.48–1.60 Å
   H: 1 O at 0.97 Å
   O: 0 to 1 P at 1.48–1.60 Å, 0 to 1 Mg at 1.89–2.19 Å, 0 to 1 Ba at 2.58–3.50 Å, 0 to 2 Al at 1.79–2.01 Å, 0 to 1 H at 0.97 Å, 0 to 1 O at 1.52 Å